# Relaxed crystal structures (computed, ±0.05 eV/atom)

LaPd3B
Space group Pm-3m (No. 221), 5 atoms in the conventional cell
Cell: a = 4.359 Å
La ×1 at 0.5000 0.5000 0.5000; neighbours 12 Pd at 3.08 Å, 6 La at 4.36 Å
B ×1 at 0.0000 0.0000 0.0000; neighbours 6 Pd at 2.18 Å
Pd ×3 at 0.5000 0.0000 0.0000; neighbours 2 B at 2.18 Å, 4 La at 3.08 Å, 8 Pd at 3.08 Å
Volume 82.8 Å³ per formula unit, formation energy -0.543 eV/atom
Same arrangement of atoms: LuPd3B

LaPt2B
Space group P6_222 (No. 180), 12 atoms in the conventional cell
Cell: a = 5.521 Å, c = 7.820 Å
La ×3 at 0.5000 0.5000 0.3333; neighbours 4 B at 3.05 Å, 10 Pt at 3.10–3.34 Å, 4 La at 3.80 Å
B ×3 at 0.0000 0.5000 0.1667; neighbours 4 Pt at 2.12 Å, 4 La at 3.05 Å
Pt ×6 at 0.3005 0.1503 0.6667; neighbours 2 B at 2.12 Å, 5 Pt at 2.87–3.36 Å, 5 La at 3.10–3.34 Å
Volume 68.8 Å³ per formula unit, formation energy -0.859 eV/atom
Same arrangement of atoms: YPt2B, NdPt2B, CePt2B

La2Re3B7
Space group Pcca (No. 54), 48 atoms in the conventional cell
Cell: a = 7.648 Å, b = 6.739 Å, c = 11.668 Å
La ×8 at 0.3207 0.7380 0.3220; neighbours 12 B at 2.75–3.36 Å, 3 La at 3.22–3.69 Å, 9 Re at 3.26–4.28 Å
Re ×8 at 0.0918 0.8942 0.0804; neighbours 6 B at 2.10–2.28 Å, 3 Re at 2.74–2.92 Å, 6 La at 3.26–4.28 Å
Re ×4 at 0.2500 0.5000 0.0685; neighbours 8 B at 2.21–2.30 Å, 2 Re at 2.92 Å, 6 La at 3.34–3.87 Å
B ×8 at 0.0343 0.6022 0.4574; neighbours 3 B at 1.74–1.79 Å, 3 Re at 2.21–2.30 Å, 3 La at 2.85–3.18 Å
B ×8 at 0.0396 0.6202 0.1835; neighbours 3 B at 1.67–1.89 Å, 2 Re at 2.24 Å, 4 La at 2.80–3.10 Å
B ×8 at 0.3708 0.8012 0.0384; neighbours 1 B at 1.79 Å, 4 Re at 2.13–2.28 Å, 3 La at 2.90–3.36 Å
B ×4 at 0.0000 0.8720 0.2500; neighbours 2 B at 1.89 Å, 2 Re at 2.10 Å, 4 La at 2.75–3.08 Å
Volume 150.3 Å³ per formula unit, formation energy -0.431 eV/atom